Polymorphs of BaZnF4 (calculated, from a machine-learned potential, ±4 kJ/mol)

1) Pnma, 87.4 Å³ per formula unit, energy above the lowest 3.9 kJ/mol; a = 5.748 Å, b = 4.205 Å, c = 14.466 Å
   Ba (0.751, 0.750, 0.601): 11 F at 2.64–3.32 Å
   Zn (0.285, 0.250, 0.662): 6 F at 1.95–2.11 Å
   F (0.493, 0.250, 0.554): 1 Zn at 1.96 Å, 3 Ba at 2.65 Å
   F (0.019, 0.250, 0.574): 1 Zn at 1.98 Å, 3 Ba at 2.64–2.86 Å
   F (0.612, 0.250, 0.723): 2 Zn at 1.95–2.08 Å, 2 Ba at 2.86 Å
   F (0.709, 0.250, 0.330): 2 Zn at 2.11 Å, 3 Ba at 2.82–3.32 Å

2) Cmc2_1, 87.7 Å³ per formula unit, energy above the lowest 0.0 kJ/mol; a = 4.175 Å, b = 14.462 Å, c = 5.810 Å
   Ba (0.000, 0.352, 0.040): 11 F at 2.62–3.37 Å
   Zn (0.500, 0.413, 0.500): 6 F at 1.96–2.09 Å
   F (0.000, 0.423, 0.487): 2 Zn at 2.09 Å, 3 Ba at 2.79–3.37 Å
   F (0.500, 0.470, 0.173): 2 Zn at 1.96–2.07 Å, 2 Ba at 2.81 Å
   F (0.000, 0.199, 0.800): 1 Zn at 1.99 Å, 3 Ba at 2.62–2.68 Å
   F (0.000, 0.168, 0.271): 1 Zn at 1.96 Å, 3 Ba at 2.62–2.99 Å